# Relaxed crystal structures (computed, ±1.2 kcal/mol per atom)

### LiRu2Si
Space group Fm-3m (No. 225), 16 atoms in the conventional cell
Cell: a = 5.759 Å
Li ×4 at 0.5000 0.0000 0.0000
Si ×4 at 0.0000 0.0000 0.0000
Ru ×8 at 0.7500 0.7500 0.2500
Volume 47.8 Å³ per formula unit, formation energy -24 kcal/mol
Same arrangement of atoms: MnNi2Al, VCo2Al, YbPd2Sb, Tm2PdPt

### LiSm2Ru
Space group Fm-3m (No. 225), 16 atoms in the conventional cell
Cell: a = 7.000 Å
Li ×4 at 0.5000 0.5000 0.5000
Sm ×8 at 0.7500 0.7500 0.2500
Ru ×4 at 0.0000 0.0000 0.0000
Volume 85.8 Å³ per formula unit, formation energy -14 kcal/mol

### LiTaRu2
Space group Fm-3m (No. 225), 16 atoms in the conventional cell
Cell: a = 6.060 Å
Li ×4 at 0.0000 0.0000 0.0000
Ta ×4 at 0.5000 0.5000 0.5000
Ru ×8 at 0.7500 0.2500 0.2500
Volume 55.6 Å³ per formula unit, formation energy -11 kcal/mol
Same arrangement of atoms: Ti2NbPt, BaSrYb2, NaCd2In, ScCu2In

### LiVRu2
Space group Imm2 (No. 44), 8 atoms in the conventional cell
Cell: a = 2.975 Å, b = 4.087 Å, c = 8.467 Å
Li ×2 at 0.5000 0.0000 0.3744
V ×2 at 0.5000 0.5000 0.1347
Ru ×2 at 0.0000 0.5000 0.3690
Ru ×2 at 0.0000 0.0000 0.1219
Volume 51.5 Å³ per formula unit, formation energy 7 kcal/mol

### LiS4
Space group P1 (No. 1), 10 atoms in the conventional cell
Cell: a = 5.113 Å, b = 7.018 Å, c = 7.020 Å, α = 113.61 °, β = 92.44 °, γ = 100.44 °
Li ×1 at 0.0726 0.7605 0.2277
Li ×1 at 0.7800 0.5780 0.5074
S ×1 at 0.7449 0.4340 0.1285
S ×1 at 0.0209 0.2654 0.1635
S ×1 at 0.8341 0.0810 0.3020
S ×1 at 0.8445 0.2692 0.6219
S ×1 at 0.2455 0.3406 0.7527
S ×1 at 0.3422 0.6675 0.9158
S ×1 at 0.4889 0.8213 0.7355
S ×1 at 0.1629 0.8692 0.5951
Volume 112.6 Å³ per formula unit, formation energy -40 kcal/mol

### LiS
Space group P-6m2 (No. 187), 2 atoms in the conventional cell
Cell: a = 3.800 Å, c = 2.493 Å
Li ×1 at 0.6667 0.3333 0.5000
S ×1 at 0.3333 0.6667 0.0000
Volume 31.2 Å³ per formula unit, formation energy -43 kcal/mol

### LiS4
Space group P1 (No. 1), 10 atoms in the conventional cell
Cell: a = 5.669 Å, b = 6.291 Å, c = 6.603 Å, α = 73.86 °, β = 85.14 °, γ = 87.41 °
Li ×1 at 0.5515 0.2435 0.2785
Li ×1 at 0.7589 0.5268 0.5031
S ×1 at 0.6241 0.6290 0.1378
S ×1 at 0.2697 0.7100 0.1679
S ×1 at 0.2403 0.9372 0.3383
S ×1 at 0.3649 0.7677 0.6297
S ×1 at 0.1148 0.5340 0.7701
S ×1 at 0.5918 0.2117 0.8223
S ×1 at 0.2488 0.2352 0.7225
S ×1 at 0.7851 0.1184 0.5798
Volume 112.7 Å³ per formula unit, formation energy -37 kcal/mol

### Li7Sb2S2
Space group Pnma (No. 62), 44 atoms in the conventional cell
Cell: a = 13.016 Å, b = 8.631 Å, c = 7.419 Å
Li ×8 at 0.4557 0.0080 0.1699
Li ×4 at 0.4132 0.7500 0.7555
Li ×4 at 0.3874 0.2500 0.8138
Li ×4 at 0.3165 0.7500 0.0503
Li ×8 at 0.2943 0.9741 0.5798
Sb ×4 at 0.4007 0.2500 0.4266
Sb ×4 at 0.4134 0.7500 0.3941
S ×8 at 0.3600 0.5166 0.8964
Volume 208.4 Å³ per formula unit, formation energy -251 kcal/mol

* * *

# Relaxed crystal structure (±0.03 eV per atom)

Li3SbS3
Space group P2_1/c (No. 14), 28 atoms in the conventional cell
Cell: a = 6.024 Å, b = 15.479 Å, c = 8.401 Å, β = 133.05 °
Li ×4 at 0.2704 0.6767 0.9799; neighbours 4 S at 2.32–2.65 Å
Li ×4 at 0.0925 0.4366 0.6918; neighbours 3 S at 2.47–2.54 Å
Li ×4 at 0.9492 0.7373 0.5658; neighbours 4 S at 2.34–2.55 Å
Sb ×4 at 0.6581 0.9088 0.2436; neighbours 3 S at 2.44–2.47 Å
S ×4 at 0.0940 0.8944 0.6335; neighbours 3 Li at 2.42–2.51 Å, 1 Sb at 2.44 Å
S ×4 at 0.2807 0.2454 0.7957; neighbours 4 Li at 2.32–2.65 Å, 1 Sb at 2.47 Å
S ×4 at 0.7809 0.4081 0.2904; neighbours 4 Li at 2.45–2.55 Å, 1 Sb at 2.46 Å
Volume 143.1 Å³ per formula unit, formation energy -7.28 eV per formula unit